Crystal structures (computed, ±0.07 eV per atom)

Tm6Pt5Ga17
Space group C2/m (No. 12), 56 atoms in the conventional cell
Cell: a = 15.555 Å, b = 4.145 Å, c = 15.552 Å, β = 101.99 °
Tm ×4 at 0.2480 0.0000 0.2487; neighbours 12 Ga at 3.12–3.20 Å, 4 Pt at 3.48–3.49 Å, 4 Tm at 3.82–4.15 Å
Tm ×4 at 0.0909 0.0000 0.4080; neighbours 14 Ga at 3.03–3.70 Å, 2 Pt at 3.06 Å, 4 Tm at 3.82–4.42 Å
Tm ×4 at 0.0910 0.5000 0.9102; neighbours 4 Pt at 3.01 Å, 12 Ga at 3.02–3.66 Å, 4 Tm at 3.87–4.37 Å
Ga ×4 at 0.3237 0.0000 0.4567; neighbours 4 Ga at 2.61–2.69 Å, 2 Pt at 2.62 Å, 4 Tm at 3.05–3.54 Å
Ga ×4 at 0.3274 0.5000 0.9566; neighbours 3 Pt at 2.60–2.63 Å, 3 Ga at 2.61 Å, 4 Tm at 3.02–3.60 Å
Ga ×4 at 0.0422 0.0000 0.1729; neighbours 3 Pt at 2.60–2.63 Å, 3 Ga at 2.62–2.63 Å, 4 Tm at 3.02–3.58 Å
Ga ×4 at 0.0446 0.5000 0.6758; neighbours 4 Ga at 2.60–2.68 Å, 2 Pt at 2.61 Å, 4 Tm at 3.05–3.57 Å
Ga ×4 at 0.2688 0.5000 0.1030; neighbours 4 Ga at 2.47–2.62 Å, 1 Pt at 2.55 Å, 5 Tm at 3.05–3.63 Å
Ga ×4 at 0.2703 0.0000 0.6061; neighbours 4 Ga at 2.46–2.63 Å, 1 Pt at 2.53 Å, 5 Tm at 3.03–3.70 Å
Ga ×4 at 0.3942 0.5000 0.2300; neighbours 4 Ga at 2.47–2.63 Å, 1 Pt at 2.53 Å, 5 Tm at 3.05–3.67 Å
Ga ×4 at 0.3968 0.0000 0.7310; neighbours 4 Ga at 2.46–2.62 Å, 1 Pt at 2.54 Å, 5 Tm at 3.03–3.66 Å
Ga ×2 at 0.0000 0.5000 0.5000; neighbours 4 Ga at 2.68 Å, 4 Pt at 2.96 Å, 4 Tm at 3.03 Å
Pt ×4 at 0.1055 0.5000 0.1060; neighbours 6 Ga at 2.54–2.60 Å, 2 Pt at 2.93 Å, 4 Tm at 3.01–3.48 Å
Pt ×4 at 0.1082 0.0000 0.6077; neighbours 8 Ga at 2.53–2.96 Å, 4 Tm at 3.06–3.49 Å
Pt ×2 at 0.0000 0.0000 0.0000; neighbours 4 Ga at 2.63 Å, 4 Pt at 2.93 Å, 4 Tm at 3.01 Å
Volume 490.4 Å³ per formula unit, formation energy -22.22 eV per formula unit

UPtGa
Space group P-62m (No. 189), 9 atoms in the conventional cell
Cell: a = 7.013 Å, c = 4.072 Å
U ×3 at 0.4221 0.0000 0.0000; neighbours 6 Pt at 2.92–4.05 Å, 6 Ga at 3.11–3.28 Å, 6 U at 3.63–4.07 Å
Ga ×3 at 0.7579 0.0000 0.5000; neighbours 4 Pt at 2.65–2.71 Å, 2 Ga at 2.94 Å, 6 U at 3.11–3.28 Å
Pt ×2 at 0.3333 0.6667 0.5000; neighbours 3 Ga at 2.71 Å, 6 U at 2.92 Å
Pt ×1 at 0.0000 0.0000 0.0000; neighbours 6 Ga at 2.65 Å, 6 U at 2.96–4.05 Å
Volume 57.8 Å³ per formula unit, formation energy -2.40 eV per formula unit

YPtGa
Space group Pnma (No. 62), 12 atoms in the conventional cell
Cell: a = 6.874 Å, b = 4.387 Å, c = 7.578 Å
Y ×4 at 0.4880 0.2500 0.6990; neighbours 6 Pt at 2.90–3.40 Å, 6 Ga at 3.06–3.21 Å, 6 Y at 3.52–4.39 Å
Ga ×4 at 0.8254 0.2500 0.4230; neighbours 4 Pt at 2.57–2.72 Å, 6 Y at 3.06–3.21 Å
Pt ×4 at 0.7200 0.2500 0.0959; neighbours 4 Ga at 2.57–2.72 Å, 6 Y at 2.90–3.40 Å
Volume 57.1 Å³ per formula unit, formation energy -3.47 eV per formula unit

* * *

Crystal structures (±5 kJ/mol per atom)

Pt3Ga
Space group Pm-3m (No. 221), 4 atoms in the conventional cell
Cell: a = 3.881 Å
Ga ×1 at 0.5000 0.5000 0.5000; neighbours 12 Pt at 2.74 Å
Pt ×3 at 0.5000 0.0000 0.0000; neighbours 4 Ga at 2.74 Å, 8 Pt at 2.74 Å
Volume 58.4 Å³ per formula unit, formation energy -178 kJ/mol
Same arrangement of atoms: K3Ca, Hf3Ta, Au3Cd, Y3Cd

---

Mn2H30C9N3Cl7
Space group P6_3mc (No. 186), 102 atoms in the conventional cell
Cell: a = 14.148 Å, c = 6.296 Å
Mn ×2 at 0.3333 0.6667 0.1345; neighbours 4 Cl at 2.36–2.39 Å
Mn ×2 at 0.0000 0.0000 0.9971; neighbours 6 Cl at 2.54 Å
H ×12 at 0.6845 0.9291 0.4990; neighbours 1 C at 1.09 Å
H ×12 at 0.6870 0.5452 0.9137; neighbours 1 C at 1.09 Å
H ×12 at 0.9386 0.3570 0.1488; neighbours 1 C at 1.09 Å
H ×12 at 0.1201 0.7545 0.9616; neighbours 1 C at 1.08 Å
H ×6 at 0.1313 0.8687 0.8170; neighbours 1 C at 1.09 Å
H ×6 at 0.7508 0.2492 0.2261; neighbours 1 N at 1.03 Å
C ×6 at 0.1736 0.8264 0.8690; neighbours 3 H at 1.08 Å, 1 N at 1.48 Å
C ×12 at 0.8866 0.5996 0.0500; neighbours 3 H at 1.09 Å, 1 N at 1.49 Å
N ×6 at 0.7908 0.2092 0.1780; neighbours 1 H at 1.03 Å, 3 C at 1.48 Å
Cl ×6 at 0.1623 0.0811 0.7472; neighbours 2 Mn at 2.54 Å
Cl ×2 at 0.6667 0.3333 0.0141; neighbours 1 Mn at 2.39 Å
Cl ×6 at 0.4247 0.5753 0.0161; neighbours 1 Mn at 2.36 Å
Volume 545.7 Å³ per formula unit, formation energy -2347 kJ/mol

* * *

Crystal structures (±0.05 eV per atom)

LiPt2Ga
Space group Fm-3m (No. 225), 16 atoms in the conventional cell
Cell: a = 5.961 Å
Li ×4 at 0.0000 0.0000 0.5000
Ga ×4 at 0.0000 0.0000 0.0000
Pt ×8 at 0.7500 0.7500 0.2500
Volume 52.9 Å³ per formula unit, formation energy -2.85 eV per formula unit
Same arrangement of atoms: V2FeOs, VRu2Al, MgTm2Ir, CaPuRh2

PtN2Br3
Space group P1 (No. 1), 24 atoms in the conventional cell
Cell: a = 6.408 Å, b = 8.036 Å, c = 12.149 Å, α = 102.94 °, β = 102.10 °, γ = 100.34 °
Pt ×1 at 0.4709 0.5333 0.6075
Pt ×1 at 0.1697 0.0658 0.4528
Pt ×1 at 0.4662 0.4636 0.0770
Pt ×1 at 0.8218 0.0258 0.9313
Br ×1 at 0.5232 0.1513 0.0318
Br ×1 at 0.0716 0.7392 0.8409
Br ×1 at 0.0492 0.3491 0.9808
Br ×1 at 0.3780 0.7485 0.1215
Br ×1 at 0.8128 0.2554 0.6718
Br ×1 at 0.8196 0.6785 0.3014
Br ×1 at 0.7484 0.2530 0.3443
Br ×1 at 0.6426 0.7855 0.5571
Br ×1 at 0.2274 0.4652 0.2868
Br ×1 at 0.2271 0.0346 0.6476
Br ×1 at 0.5130 0.4948 0.8841
Br ×1 at 0.0090 0.0096 0.1285
N ×1 at 0.7808 0.5678 0.1478
N ×1 at 0.4502 0.4191 0.2280
N ×1 at 0.0379 0.9601 0.8553
N ×1 at 0.5782 0.8801 0.8406
N ×1 at 0.6861 0.4196 0.6354
N ×1 at 0.2069 0.5464 0.5973
N ×1 at 0.3775 0.9970 0.4046
N ×1 at 0.9321 0.1568 0.4258
Volume 144.8 Å³ per formula unit, formation energy 6.39 eV per formula unit

ZnCrP2O7
Space group P-1 (No. 2), 22 atoms in the conventional cell
Cell: a = 6.197 Å, b = 6.340 Å, c = 7.022 Å, α = 69.51 °, β = 75.93 °, γ = 81.17 °
Zn ×2 at 0.9354 0.2855 0.1984
Cr ×2 at 0.3340 0.9062 0.2265
P ×2 at 0.1601 0.2107 0.7648
P ×2 at 0.6020 0.6385 0.6779
O ×2 at 0.7409 0.6222 0.4549
O ×2 at 0.0004 0.0678 0.7372
O ×2 at 0.6254 0.2484 0.3581
O ×2 at 0.3972 0.6023 0.1859
O ×2 at 0.9577 0.6306 0.1155
O ×2 at 0.6591 0.9435 0.1372
O ×2 at 0.2591 0.2179 0.2678
Volume 125.0 Å³ per formula unit, formation energy -25.91 eV per formula unit

* * *

Pt2CuGa polymorphs (±3 kJ/mol)

a) P4/mmm, 54.9 Å³ per formula unit, relative energy 0.0 kJ/mol; a = 3.954 Å, c = 3.515 Å
   Ga (0.000, 0.000, 0.000): 8 Pt at 2.65 Å, 4 Cu at 2.80 Å
   Cu (0.500, 0.500, 0.000): 8 Pt at 2.65 Å, 4 Ga at 2.80 Å
   Pt (0.000, 0.500, 0.500): 4 Cu at 2.65 Å, 4 Ga at 2.65 Å, 4 Pt at 2.80 Å
b) Fm-3m, 54.8 Å³ per formula unit, relative energy 13.2 kJ/mol; a = 6.029 Å
   Ga (0.000, 0.500, 0.500): 8 Pt at 2.61 Å, 6 Cu at 3.01 Å
   Cu (0.500, 0.500, 0.500): 8 Pt at 2.61 Å, 6 Ga at 3.01 Å
   Pt (0.250, 0.750, 0.750): 4 Cu at 2.61 Å, 4 Ga at 2.61 Å, 6 Pt at 3.01 Å

* * *

Crystal structures (±0.05 eV per atom)

CaPt2Ge2
Space group P4/nmm (No. 129), 10 atoms in the conventional cell, origin choice 2
Cell: a = 4.250 Å, c = 10.166 Å
Ca ×2 at 0.7500 0.7500 0.2513; neighbours 8 Ge at 3.24–3.30 Å, 9 Pt at 3.25–3.83 Å, 4 Ca at 4.25 Å
Ge ×2 at 0.7500 0.7500 0.8681; neighbours 5 Pt at 2.44–2.51 Å, 4 Ca at 3.24 Å
Ge ×2 at 0.7500 0.2500 0.5000; neighbours 4 Pt at 2.49 Å, 4 Ca at 3.30 Å
Pt ×2 at 0.7500 0.7500 0.6282; neighbours 5 Ge at 2.44–2.49 Å, 5 Ca at 3.25–3.83 Å
Pt ×2 at 0.7500 0.2500 0.0000; neighbours 4 Ge at 2.51 Å, 4 Pt at 3.01 Å, 4 Ca at 3.32 Å
Volume 91.8 Å³ per formula unit, formation energy -3.72 eV per formula unit

Sr3Fe
Space group P6_3/m (No. 176), 8 atoms in the conventional cell
Cell: a = 8.604 Å, c = 5.128 Å
Sr ×6 at 0.3821 0.2988 0.7500; neighbours 3 Fe at 3.39–3.45 Å, 8 Sr at 3.94–4.01 Å
Fe ×2 at 0.6667 0.3333 0.2500; neighbours 9 Sr at 3.39–3.45 Å
Volume 164.4 Å³ per formula unit, formation energy 1.68 eV per formula unit

Pr2Ni2Ga
Space group Immm (No. 71), 10 atoms in the conventional cell
Cell: a = 4.262 Å, b = 5.391 Å, c = 8.530 Å
Pr ×4 at 0.0000 0.0000 0.7991; neighbours 6 Ni at 2.91–3.02 Å, 4 Ga at 3.19–3.32 Å, 7 Pr at 3.43–4.26 Å
Ga ×2 at 0.5000 0.0000 0.5000; neighbours 4 Ni at 2.55 Å, 8 Pr at 3.19–3.32 Å
Ni ×4 at 0.5000 0.2391 0.0000; neighbours 2 Ga at 2.55 Å, 2 Ni at 2.58–2.81 Å, 6 Pr at 2.91–3.02 Å
Volume 98.0 Å³ per formula unit, formation energy -2.62 eV per formula unit

Ag4Bi2O5
Space group Pnna (No. 52), 44 atoms in the conventional cell
Cell: a = 14.208 Å, b = 5.712 Å, c = 8.692 Å
Ag ×8 at 0.0773 0.9908 0.1386; neighbours 3 O at 2.11–2.68 Å
Ag ×4 at 0.7500 0.5000 0.4322; neighbours 2 O at 2.08 Å
Ag ×4 at 0.2483 0.2500 0.2500; neighbours 2 O at 2.16 Å
Bi ×8 at 0.6108 0.5012 0.0852; neighbours 4 O at 2.09–2.36 Å
O ×8 at 0.6139 0.6335 0.4133; neighbours 2 Ag at 2.08–2.15 Å, 1 Bi at 2.09 Å
O ×8 at 0.0445 0.4534 0.1278; neighbours 2 Bi at 2.10–2.25 Å, 2 Ag at 2.11–2.68 Å
O ×4 at 0.2500 0.5000 0.0636; neighbours 2 Ag at 2.16 Å, 2 Bi at 2.36 Å
Volume 176.3 Å³ per formula unit, formation energy -6.84 eV per formula unit

* * *

A3Pt4Ge6 (Pnma), A = Pr, Nd, Sm, Tb and Dy (±5 kJ/mol per atom)

compound: Pr3Pt4Ge6, Nd3Pt4Ge6, Sm3Pt4Ge6, Tb3Pt4Ge6, Dy3Pt4Ge6
a (Å): 25.884, 25.817, 25.733, 25.691, 25.707
b (Å): 4.388, 4.376, 4.353, 4.312, 4.299
c (Å): 8.803, 8.789, 8.764, 8.716, 8.705
volume per formula unit (Å³): 250.0, 248.3, 245.4, 241.4, 240.5
A–Ge distance (Å): 3.05, 3.04, 3.03, 3.00, 3.00
energy of formation (kJ/mol): -1260, -1252, -1229, -1187, -1178